## Crystal structures (computed, ±1.2 kcal/mol per atom)

### Ag2HoTa5O15
Space group Cmm2 (No. 35), 92 atoms in the conventional cell
Cell: a = 17.526 Å, b = 17.587 Å, c = 3.890 Å
Ho ×4 at 0.2500 0.7500 0.5184; neighbours 12 O at 2.37–2.99 Å
Ta ×2 at 0.0000 0.0000 0.0649; neighbours 6 O at 1.82–2.07 Å
Ta ×2 at 0.0000 0.5000 0.0060; neighbours 6 O at 1.86–2.03 Å
Ta ×8 at 0.8163 0.1053 0.9975; neighbours 6 O at 1.89–2.03 Å
Ta ×8 at 0.3937 0.8158 0.9989; neighbours 6 O at 1.91–2.02 Å
Ag ×4 at 0.0000 0.8342 0.6403; neighbours 3 O at 2.46–2.53 Å
Ag ×4 at 0.6653 0.0000 0.5342; neighbours 3 O at 2.58–2.63 Å
O ×8 at 0.8008 0.1154 0.4873; neighbours 2 Ta at 1.93–2.01 Å, 1 Ho at 2.53 Å
O ×8 at 0.3783 0.8106 0.4848; neighbours 2 Ta at 1.91–2.02 Å, 1 Ho at 2.49 Å
O ×4 at 0.5000 0.7829 0.9855; neighbours 2 Ta at 1.95 Å, 1 Ag at 2.46 Å
O ×4 at 0.7248 0.5000 0.9758; neighbours 2 Ta at 1.99 Å, 1 Ag at 2.58 Å
O ×2 at 0.0000 0.0000 0.5336; neighbours 2 Ta at 1.82–2.07 Å
O ×2 at 0.0000 0.5000 0.4837; neighbours 2 Ta at 1.86–2.03 Å
O ×8 at 0.7206 0.1702 0.9898; neighbours 2 Ta at 2.02 Å, 2 Ho at 2.37–2.54 Å
O ×8 at 0.3590 0.7091 0.9562; neighbours 2 Ta at 1.98 Å, 2 Ho at 2.66–2.99 Å
O ×8 at 0.9205 0.0776 0.0112; neighbours 2 Ta at 1.89–1.96 Å, 1 Ag at 2.53 Å
O ×8 at 0.9172 0.4224 0.9750; neighbours 2 Ta at 1.92–2.00 Å, 1 Ag at 2.63 Å
Volume 299.8 Å³ per formula unit, formation energy -1481 kcal/mol

---

### Ho2OsAg
Space group Fm-3m (No. 225), 16 atoms in the conventional cell
Cell: a = 6.899 Å
Ho ×8 at 0.7500 0.7500 0.7500; neighbours 4 Os at 2.99 Å, 4 Ag at 2.99 Å, 6 Ho at 3.45 Å
Ag ×4 at 0.0000 0.0000 0.0000; neighbours 8 Ho at 2.99 Å, 6 Os at 3.45 Å
Os ×4 at 0.0000 0.5000 0.0000; neighbours 8 Ho at 2.99 Å, 6 Ag at 3.45 Å
Volume 82.1 Å³ per formula unit, formation energy -25 kcal/mol

---

### AgHoS2
Space group P4_12_12 (No. 92), 32 atoms in the conventional cell
Cell: a = 7.574 Å, c = 12.318 Å
Ho ×8 at 0.5010 0.2501 0.6221; neighbours 6 S at 2.71–2.73 Å
Ag ×8 at 0.9837 0.7355 0.1814; neighbours 5 S at 2.50–3.24 Å
S ×8 at 0.7305 0.9804 0.5931; neighbours 3 Ag at 2.50–3.24 Å, 3 Ho at 2.71–2.73 Å
S ×8 at 0.2687 0.5189 0.5992; neighbours 2 Ag at 2.50–2.90 Å, 3 Ho at 2.71–2.73 Å
Volume 88.3 Å³ per formula unit, formation energy -144 kcal/mol